Relaxed crystal structures (calculated, from a machine-learned potential, ±0.03 eV/atom)

CsPbO3
Space group Pm-3m (No. 221), 5 atoms in the conventional cell
Cell: a = 4.372 Å
Cs ×1 at 0.0000 0.0000 0.0000; neighbours 12 O at 3.09 Å
Pb ×1 at 0.5000 0.5000 0.5000; neighbours 6 O at 2.19 Å
O ×3 at 0.5000 0.5000 0.0000; neighbours 2 Pb at 2.19 Å, 4 Cs at 3.09 Å
Volume 83.6 Å³ per formula unit, formation energy -0.790 eV/atom
Same arrangement of atoms: LiBaO3, KTaO3, BaWO3, CaTiO3

---

Cs2PbO2
Space group P-1 (No. 2), 20 atoms in the conventional cell
Cell: a = 7.752 Å, b = 7.983 Å, c = 10.768 Å, α = 84.55 °, β = 70.48 °, γ = 60.97 °
Cs ×2 at 0.2500 0.2481 0.4936; neighbours 3 O at 2.87–2.97 Å
Cs ×2 at 0.0623 0.9453 0.1888; neighbours 4 O at 2.94–3.16 Å
Cs ×2 at 0.9337 0.5519 0.8230; neighbours 5 O at 2.97–3.07 Å
Cs ×2 at 0.6079 0.4289 0.1384; neighbours 5 O at 2.90–3.15 Å
Pb ×2 at 0.5941 0.9452 0.1243; neighbours 3 O at 2.10–2.25 Å
Pb ×2 at 0.3082 0.6998 0.4716; neighbours 3 O at 2.11–2.23 Å
O ×2 at 0.4922 0.8165 0.0099; neighbours 2 Pb at 2.21–2.25 Å, 4 Cs at 2.94–3.15 Å
O ×2 at 0.7964 0.4114 0.6405; neighbours 1 Pb at 2.11 Å, 5 Cs at 2.87–3.16 Å
O ×2 at 0.9181 0.7921 0.0255; neighbours 1 Pb at 2.10 Å, 5 Cs at 2.97–3.11 Å
O ×2 at 0.6515 0.5135 0.3790; neighbours 2 Pb at 2.21–2.23 Å, 3 Cs at 2.90–3.04 Å
Volume 136.8 Å³ per formula unit, formation energy -1.393 eV/atom